# Relaxed crystal structures (computed, from a machine-learned potential, ±5 kJ/mol per atom)

AgCrO4
Space group P2_1/c (No. 14), 24 atoms in the conventional cell
Cell: a = 4.883 Å, b = 9.237 Å, c = 8.505 Å, β = 121.42 °
Cr ×4 at 0.1864 0.7066 0.4082
Ag ×4 at 0.5655 0.5030 0.8264
O ×4 at 0.8475 0.8013 0.8953
O ×4 at 0.1415 0.6364 0.2177
O ×4 at 0.3118 0.8881 0.4295
O ×4 at 0.5415 0.1179 0.9098
Volume 81.9 Å³ per formula unit, formation energy -608 kJ/mol

LuP5O14
Space group Pnma (No. 62), 80 atoms in the conventional cell
Cell: a = 8.632 Å, b = 12.582 Å, c = 8.847 Å
Lu ×4 at 0.5196 0.7500 0.0564
P ×8 at 0.5090 0.4184 0.2975
P ×4 at 0.5718 0.2500 0.5078
P ×8 at 0.7571 0.9299 0.2743
O ×8 at 0.4948 0.8640 0.8480
O ×4 at 0.5416 0.2500 0.6708
O ×8 at 0.5266 0.8473 0.5630
O ×8 at 0.6110 0.4909 0.6800
O ×8 at 0.6550 0.8807 0.1607
O ×8 at 0.6668 0.4699 0.3443
O ×8 at 0.6739 0.3698 0.8997
O ×4 at 0.7289 0.2500 0.4412
Volume 240.2 Å³ per formula unit, formation energy -5126 kJ/mol

LaAl2Ge2
Space group P-3m1 (No. 164), 5 atoms in the conventional cell
Cell: a = 4.267 Å, c = 7.016 Å
La ×1 at 0.0000 0.0000 0.0000
Al ×2 at 0.6667 0.3333 0.3616
Ge ×2 at 0.6667 0.3333 0.7286
Volume 110.6 Å³ per formula unit, formation energy -258 kJ/mol

W
Space group Pm-3n (No. 223), 8 atoms in the conventional cell
Cell: a = 5.044 Å
W ×6 at 0.7500 0.5000 0.0000
W ×2 at 0.5000 0.5000 0.5000
Volume 16.0 Å³ per formula unit, formation energy 13 kJ/mol

Sr2Sc2B4O11
Space group P-1 (No. 2), 19 atoms in the conventional cell
Cell: a = 5.072 Å, b = 6.272 Å, c = 7.249 Å, α = 77.88 °, β = 89.23 °, γ = 75.45 °
Sr ×2 at 0.7751 0.8048 0.8380
Sc ×2 at 0.8135 0.7173 0.3535
B ×2 at 0.2777 0.7795 0.6093
B ×2 at 0.6476 0.3436 0.8978
O ×2 at 0.1093 0.6441 0.5795
O ×2 at 0.0892 0.6574 0.1336
O ×2 at 0.4602 0.2583 0.4411
O ×1 at 0.5000 0.5000 0.0000
O ×2 at 0.4908 0.7956 0.1526
O ×2 at 0.1740 0.9477 0.7062
Volume 218.0 Å³ per formula unit, formation energy -6042 kJ/mol

Ba2CeSnO6
Space group Fm-3m (No. 225), 40 atoms in the conventional cell
Cell: a = 8.513 Å
Ba ×8 at 0.7500 0.2500 0.7500
Ce ×4 at 0.5000 0.5000 0.0000
Sn ×4 at 0.5000 0.0000 0.0000
O ×24 at 0.2588 0.5000 0.5000
Volume 154.2 Å³ per formula unit, formation energy -2969 kJ/mol